Relaxed crystal structures (calculated, from a machine-learned potential, ±5 kJ/mol per atom)

### SrCaTbNbO6
Space group F-43m (No. 216), 40 atoms in the conventional cell
Cell: a = 8.318 Å
Sr ×4 at 0.7500 0.7500 0.2500
Ca ×4 at 0.2500 0.2500 0.7500
Tb ×4 at 0.0000 0.0000 0.0000
Nb ×4 at 0.0000 0.5000 0.0000
O ×24 at 0.7362 0.0000 0.0000
Volume 143.9 Å³ per formula unit, formation energy -3125 kJ/mol
Same arrangement of atoms: SrEuCrHfO6, EuCrHfSnO6, KBaGdWO6, BaSrZnWO6

### Ca2TaNb2O8
Space group P-1 (No. 2), 26 atoms in the conventional cell
Cell: a = 5.343 Å, b = 6.374 Å, c = 9.825 Å, α = 105.35 °, β = 92.51 °, γ = 92.79 °
Ca ×2 at 0.7606 0.4644 0.5982
Ca ×2 at 0.7463 0.8710 0.4433
Ta ×2 at 0.7573 0.6423 0.0051
Nb ×2 at 0.7351 0.2407 0.2432
Nb ×2 at 0.7026 0.9970 0.7784
O ×2 at 0.1120 0.2483 0.1489
O ×2 at 0.3692 0.0916 0.8925
O ×2 at 0.5840 0.4447 0.1104
O ×2 at 0.9106 0.3220 0.9038
O ×2 at 0.4732 0.2523 0.3824
O ×2 at 0.0326 0.9005 0.6512
O ×2 at 0.3517 0.8443 0.3576
O ×2 at 0.1714 0.4709 0.6244
Volume 160.9 Å³ per formula unit, formation energy -3623 kJ/mol

### Ca2TiNb2O8
Space group P-1 (No. 2), 26 atoms in the conventional cell
Cell: a = 5.480 Å, b = 6.235 Å, c = 9.697 Å, α = 108.47 °, β = 92.28 °, γ = 90.64 °
Ca ×2 at 0.7636 0.1097 0.5820
Ca ×2 at 0.7460 0.5148 0.4064
Ti ×2 at 0.7592 0.3766 0.0010
Nb ×2 at 0.7677 0.9668 0.2199
Nb ×2 at 0.7283 0.7475 0.7732
O ×2 at 0.1029 0.9307 0.1380
O ×2 at 0.3824 0.7965 0.8607
O ×2 at 0.5855 0.6972 0.1019
O ×2 at 0.9353 0.5741 0.8884
O ×2 at 0.5005 0.1170 0.3579
O ×2 at 0.0084 0.7725 0.6330
O ×2 at 0.3395 0.5319 0.3693
O ×2 at 0.1667 0.1702 0.6355
Volume 157.0 Å³ per formula unit, formation energy -3752 kJ/mol

### Ca2Nb2WO8
Space group P1 (No. 1), 26 atoms in the conventional cell
Cell: a = 5.317 Å, b = 6.308 Å, c = 9.655 Å, α = 72.54 °, β = 88.50 °, γ = 89.81 °
Ca ×1 at 0.7440 0.8942 0.5848
Ca ×1 at 0.7335 0.4499 0.4172
Ca ×1 at 0.2545 0.1149 0.3873
Ca ×1 at 0.2498 0.5461 0.5698
Nb ×1 at 0.7969 0.9809 0.2253
Nb ×1 at 0.7207 0.2809 0.7925
Nb ×1 at 0.2176 0.9857 0.7690
Nb ×1 at 0.2432 0.7419 0.2178
W ×1 at 0.7178 0.6002 0.9923
W ×1 at 0.3063 0.3921 0.0059
O ×1 at 0.1572 0.0936 0.1460
O ×1 at 0.3881 0.1839 0.8859
O ×1 at 0.8759 0.9299 0.8653
O ×1 at 0.6110 0.7938 0.1214
O ×1 at 0.6287 0.2812 0.1130
O ×1 at 0.9597 0.4283 0.8898
O ×1 at 0.3963 0.7242 0.8803
O ×1 at 0.0649 0.5679 0.1059
O ×1 at 0.4947 0.8385 0.3647
O ×1 at 0.0027 0.2492 0.6535
O ×1 at 0.3280 0.4576 0.3597
O ×1 at 0.1622 0.8573 0.6223
O ×1 at 0.6468 0.5377 0.6477
O ×1 at 0.8361 0.1429 0.3722
O ×1 at 0.9928 0.7478 0.3773
O ×1 at 0.5037 0.1481 0.6449
Volume 154.4 Å³ per formula unit, formation energy -3383 kJ/mol

### Ca2ZrNbO6
Space group Fm-3m (No. 225), 40 atoms in the conventional cell
Cell: a = 8.078 Å
Ca ×8 at 0.7500 0.2500 0.7500
Zr ×4 at 0.0000 0.0000 0.5000
Nb ×4 at 0.5000 0.0000 0.5000
O ×24 at 0.7461 0.0000 0.5000
Volume 131.8 Å³ per formula unit, formation energy -3072 kJ/mol
Same arrangement of atoms: Rb2KScCl6, K2CuPrCl6, Ba2NdUO6, Cs2NaSmF6

### Ca3Nd
Space group Fm-3m (No. 225), 16 atoms in the conventional cell
Cell: a = 8.578 Å
Ca ×8 at 0.2500 0.2500 0.7500
Ca ×4 at 0.5000 0.5000 0.0000
Nd ×4 at 0.5000 0.0000 0.0000
Volume 157.8 Å³ per formula unit, formation energy 54 kJ/mol
Same arrangement of atoms: Eu3Mo, Rb3Y, Rb3Sb, Ta3W

### CaNd3
Space group P6_3/mmc (No. 194), 8 atoms in the conventional cell
Cell: a = 7.406 Å, c = 5.939 Å
Ca ×2 at 0.6667 0.3333 0.2500
Nd ×6 at 0.3266 0.1633 0.7500
Volume 141.1 Å³ per formula unit, formation energy 49 kJ/mol
Same arrangement of atoms: MnAu3, Sm3Ho, Na3Ru, Ag3Au

### Ca3Nd2Sb3O14
Space group P-1 (No. 2), 22 atoms in the conventional cell
Cell: a = 7.349 Å, b = 7.379 Å, c = 7.399 Å, α = 60.23 °, β = 60.76 °, γ = 60.46 °
Ca ×1 at 0.0000 0.0000 0.0000
Ca ×1 at 0.5000 0.5000 0.5000
Ca ×1 at 0.0000 0.5000 0.5000
Nd ×1 at 0.5000 0.0000 0.5000
Nd ×1 at 0.5000 0.5000 0.0000
Sb ×1 at 0.5000 0.0000 0.0000
Sb ×1 at 0.0000 0.0000 0.5000
Sb ×1 at 0.0000 0.5000 0.0000
O ×2 at 0.6077 0.6473 0.6178
O ×2 at 0.6863 0.0909 0.6890
O ×2 at 0.3174 0.3151 0.9115
O ×2 at 0.8937 0.9090 0.3748
O ×2 at 0.1019 0.6261 0.0952
O ×2 at 0.6259 0.0952 0.1030
O ×2 at 0.9092 0.3144 0.3138
Volume 286.8 Å³ per formula unit, formation energy -5739 kJ/mol